Relaxed crystal structure (calculated, from a machine-learned potential, ±1.2 kcal/mol per atom)

Er2Al
Space group Pnma (No. 62), 12 atoms in the conventional cell
Cell: a = 6.468 Å, b = 5.019 Å, c = 9.227 Å
Er ×4 at 0.3123 0.2500 0.9272; neighbours 5 Al at 3.01–3.40 Å, 10 Er at 3.37–4.60 Å
Er ×4 at 0.4738 0.2500 0.2891; neighbours 5 Al at 3.11–3.49 Å, 10 Er at 3.31–4.64 Å
Al ×4 at 0.7886 0.2500 0.8986; neighbours 10 Er at 3.01–3.49 Å
Volume 74.9 Å³ per formula unit, formation energy -24 kcal/mol